# Yb3L (P6_3/mmc), L = Sm, Tb, Dy, Ho, Er, Tm and Lu (computed, ±0.05 eV per atom)

| compound | a (Å) | c (Å) | L–Yb distance (Å) | formation energy (eV per formula unit) |
| --- | --- | --- | --- | --- |
| Yb3Sm | 7.497 | 6.094 | 3.72 | 0.22 |
| Yb3Tb | 7.368 | 5.979 | 3.65 | 0.31 |
| Yb3Dy | 7.352 | 5.966 | 3.64 | 0.32 |
| Yb3Ho | 7.339 | 5.958 | 3.63 | 0.32 |
| Yb3Er | 7.335 | 5.959 | 3.63 | 0.33 |
| Yb3Tm | 7.347 | 5.965 | 3.64 | 0.33 |
| Yb3Lu | 7.300 | 5.927 | 3.62 | 0.43 |

# TYb3 (Fm-3m), T = Mg, Ca and Ba

MgYb3: a 8.177 Å; formation energy 0.03 eV per formula unit. CaYb3: a 8.611 Å; formation energy 0.09 eV per formula unit. BaYb3: a 8.900 Å; formation energy 0.05 eV per formula unit.